## Relaxed crystal structure (computed, machine-learned potential, ±0.03 eV per atom)

MgCdTe2
Space group R3m (No. 160), 12 atoms in the conventional cell
Cell: a = 4.557 Å, c = 22.254 Å
Mg ×3 at 0.3333 0.6667 0.1675; neighbours 4 Te at 2.77 Å
Cd ×3 at 0.6667 0.3333 0.3328; neighbours 4 Te at 2.80 Å
Te ×3 at 0.6667 0.3333 0.2068; neighbours 3 Mg at 2.77 Å, 1 Cd at 2.80 Å
Te ×3 at 0.3333 0.6667 0.0429; neighbours 1 Mg at 2.77 Å, 3 Cd at 2.80 Å
Volume 133.4 Å³ per formula unit, formation energy -3.19 eV per formula unit
Same arrangement of atoms: AlGaAs2, AlInSb2, MnZnTe2, ZnCdSe2

---

## Relaxed crystal structures (±0.05 eV/atom)

### Ho2Co7B3
Space group P6/mmm (No. 191), 24 atoms in the conventional cell
Cell: a = 5.017 Å, c = 12.703 Å
Ho ×1; neighbours 6 B at 2.90 Å, 12 Co at 2.91 Å, 2 Ho at 3.03 Å
Ho ×2; neighbours 12 Co at 2.85–2.96 Å, 6 B at 2.90 Å, 2 Ho at 3.03–3.32 Å
Ho ×1; neighbours 18 Co at 2.90–3.19 Å, 2 Ho at 3.32 Å
Co ×2; neighbours 9 Co at 2.44–2.90 Å, 3 Ho at 2.90 Å
Co ×6; neighbours 4 B at 2.06 Å, 6 Co at 2.51–2.93 Å, 4 Ho at 2.91–2.96 Å
Co ×6; neighbours 2 B at 2.05 Å, 7 Co at 2.44–2.92 Å, 4 Ho at 2.85–3.19 Å
B ×4; neighbours 6 Co at 2.05–2.06 Å, 3 Ho at 2.90 Å
B ×2; neighbours 6 Co at 2.06 Å, 3 Ho at 2.90 Å
Volume 138.5 Å³ per formula unit, formation energy -0.376 eV/atom
Same arrangement of atoms: Tm2Co7B3, Er2Co7B3, Pr2Co7B3, Y2Co7B3

---

### KGaP2H2
Space group Pnma (No. 62), 24 atoms in the conventional cell
Cell: a = 9.608 Å, b = 8.547 Å, c = 6.229 Å
K ×4; neighbours 3 H at 2.68–2.88 Å, 6 P at 3.29–3.62 Å
Ga ×4; neighbours 2 H at 1.58 Å, 2 P at 2.39 Å
P ×8; neighbours 1 P at 2.04 Å, 1 Ga at 2.39 Å, 3 K at 3.29–3.62 Å
H ×4; neighbours 1 Ga at 1.58 Å, 1 K at 2.68 Å
H ×4; neighbours 1 Ga at 1.60 Å, 2 K at 2.68–2.88 Å
Volume 127.9 Å³ per formula unit, formation energy -0.085 eV/atom

---

### TbPdAl
Space group P-62m (No. 189), 9 atoms in the conventional cell
Cell: a = 7.156 Å, c = 3.983 Å
Tb ×3; neighbours 5 Pd at 2.93–2.99 Å, 6 Al at 3.17–3.27 Å, 6 Tb at 3.72–3.98 Å
Al ×3; neighbours 4 Pd at 2.62–2.79 Å, 2 Al at 2.95 Å, 6 Tb at 3.17–3.27 Å
Pd ×2; neighbours 3 Al at 2.79 Å, 6 Tb at 2.93 Å
Pd ×1; neighbours 6 Al at 2.62 Å, 3 Tb at 2.99 Å
Volume 58.9 Å³ per formula unit, formation energy -0.894 eV/atom
Same arrangement of atoms: TmCuAl, ErPdAl, URuSb, DyNiZn

---

### MgPt5
Space group P-62m (No. 189), 6 atoms in the conventional cell
Cell: a = 4.797 Å, c = 4.530 Å
Mg ×1; neighbours 12 Pt at 2.77–2.79 Å
Pt ×3; neighbours 10 Pt at 2.74–2.82 Å, 2 Mg at 2.79 Å
Pt ×2; neighbours 9 Pt at 2.76 Å, 3 Mg at 2.77 Å
Volume 90.3 Å³ per formula unit, formation energy -0.290 eV/atom
Same arrangement of atoms: MgIn5, MgTi5, Sr5Mg, MgGa5

---

### BaRu4Sb12
Space group Im-3 (No. 204), 34 atoms in the conventional cell
Cell: a = 9.293 Å
Ba ×2; neighbours 12 Sb at 3.52 Å, 8 Ru at 4.02 Å
Sb ×24; neighbours 2 Ru at 2.62 Å, 2 Sb at 2.90–2.95 Å, 1 Ba at 3.52 Å
Ru ×8; neighbours 6 Sb at 2.62 Å, 2 Ba at 4.02 Å
Volume 401.3 Å³ per formula unit, formation energy -0.409 eV/atom
Same arrangement of atoms: YbCo4P12, LaOs4Sb12, BaFe4Sb12, SrRu4Sb12

---

### KNdZrSnO6
Space group R3 (No. 146), 30 atoms in the conventional cell
Cell: a = 5.723 Å, c = 14.079 Å
K ×3; neighbours 12 O at 2.60–3.13 Å
Nd ×3; neighbours 9 O at 2.36–3.26 Å
Zr ×3; neighbours 6 O at 2.04–2.14 Å
Sn ×3; neighbours 6 O at 2.04–2.06 Å
O ×9; neighbours 1 Zr at 2.04 Å, 1 Sn at 2.06 Å, 2 Nd at 2.52–3.26 Å, 2 K at 2.60–3.13 Å
O ×9; neighbours 1 Sn at 2.04 Å, 1 Zr at 2.14 Å, 1 Nd at 2.36 Å, 2 K at 2.86–2.98 Å
Volume 133.1 Å³ per formula unit, formation energy -2.966 eV/atom
Same arrangement of atoms: BaSrBiSbO6